# Crystal structures (computed, machine-learned potential, ±0.03 eV per atom)

### LiTl2ScCl6
Space group Fm-3m (No. 225), 40 atoms in the conventional cell
Cell: a = 9.909 Å
Li ×4 at 0.5000 0.0000 0.5000
Sc ×4 at 0.5000 0.0000 0.0000
Tl ×8 at 0.7500 0.2500 0.2500
Cl ×24 at 0.2483 0.0000 0.5000
Volume 243.3 Å³ per formula unit, formation energy -18.73 eV per formula unit

### LiSnCl3
Space group R3m (No. 160), 15 atoms in the conventional cell
Cell: a = 6.922 Å, c = 9.055 Å
Li ×3 at 0.3333 0.6667 0.5553
Sn ×3 at 0.3333 0.6667 0.1821
Cl ×9 at 0.4953 0.5047 0.3647
Volume 125.2 Å³ per formula unit, formation energy -7.58 eV per formula unit